# Crystal structures of Sr2MgYSbO6 (computed, ±7 meV/atom)

A) R3, 179.7 Å³ per formula unit, energy above the lowest 0 meV/atom; a = 5.868 Å, c = 18.089 Å
   Sr: 6 O at 2.39–2.81 Å
   Y: 6 O at 2.22–2.36 Å
   Mg: 3 O at 1.93 Å
   Sb: 3 O at 1.97 Å
   O: 0 to 1 Sb at 1.97 Å, 1 Y at 2.22–2.36 Å, 2 Sr at 2.39–2.81 Å, 0 to 1 Mg at 1.93 Å

B) P1, 192.4 Å³ per formula unit, energy above the lowest 25 meV/atom; a = 5.761 Å, b = 5.949 Å, c = 6.612 Å, α = 74.2 °, β = 88.8 °, γ = 62.7 °
   Sr: 5 to 6 O at 2.41–2.88 Å
   Y: 6 O at 2.12–2.51 Å
   Mg: 4 O at 1.96–2.10 Å
   Sb: 3 O at 1.93–1.97 Å
   O: 0 to 1 Sb at 1.93–1.97 Å, 1 Y at 2.12–2.51 Å, 1 to 2 Sr at 2.41–2.88 Å, 0 to 1 Mg at 1.96–2.10 Å


# Crystal structures of Ba2YSbO6 (±1.5 kcal/mol)

A) P1, 177.9 Å³ per formula unit, relative energy 78.1 kcal/mol; a = 5.268 Å, b = 5.682 Å, c = 6.872 Å, α = 108.2 °, β = 106.6 °, γ = 101.3 °
   Ba: 7 to 8 O at 2.58–3.58 Å
   Y: 6 O at 2.12–2.41 Å
   Sb: 5 O at 1.91–1.97 Å
   O: 0 to 1 Sb at 1.91–1.97 Å, 1 Y at 2.12–2.41 Å, 2 to 4 Ba at 2.58–3.58 Å

B) Fm-3m, 147.3 Å³ per formula unit, relative energy 0.0 kcal/mol; a = 8.383 Å
   Ba: 12 O at 2.97 Å
   Y: 6 O at 2.21 Å
   Sb: 6 O at 1.98 Å
   O: 1 Sb at 1.98 Å, 1 Y at 2.21 Å, 4 Ba at 2.97 Å


# Crystal structures of Mg14YSb (±10 kJ/mol)

a) Amm2, 371.4 Å³ per formula unit, relative energy 0.0 kJ/mol; a = 10.494 Å, b = 6.275 Å, c = 11.279 Å
   Y: 2 Sb at 3.14 Å, 10 Mg at 3.21–3.28 Å
   Mg: 8 to 12 Mg at 3.08–3.27 Å, 0 to 2 Sb at 3.16–3.29 Å, 0 to 2 Y at 3.21–3.28 Å
   Sb: 2 Y at 3.14 Å, 10 Mg at 3.16–3.29 Å
b) P-6m2, 374.3 Å³ per formula unit, relative energy 43.1 kJ/mol; a = 6.456 Å, c = 10.367 Å
   Y: 12 Mg at 3.23 Å
   Mg: 10 to 12 Mg at 3.12–3.34 Å, 0 to 2 Y at 3.23 Å, 0 to 2 Sb at 3.15–3.23 Å
   Sb: 12 Mg at 3.15–3.23 Å


# Reactions of solids, 0 K

Y2Se3 + Lu2Te3 → Y2Te3 + Lu2Se3   -14 ± 30 kJ/mol
2 RbBr + Cs2S → Rb2S + 2 CsBr   -13 ± 15 kJ/mol
3 Rb2S + 2 ScCl3 → 6 RbCl + Sc2S3   -730 ± 40 kJ/mol


# Median bond lengths in relaxed crystals

bond,neighbours,"average length, median (Å)","average length, middle 80% (Å)",crystals,example
Y–Se,4,2.59,2.57–2.62,8,CaCu3YSe4
Zr–Se,4,2.46,2.46–2.74,5,NaCu3ZrSe4
Nb–Se,4,2.41,2.40–2.44,13,K3Cu3Nb2Se8
Pd–Se,4,2.45,2.43–2.50,35,Cs2Pd3USe6
Ag–Se,4,2.67,2.60–2.78,121,AgBaYSe3
Cd–Se,4,2.63,2.58–2.68,100,Ba2CdSe3


bond,neighbours,"average length, median (Å)","average length, middle 80% (Å)",crystals,example
Y–Se,6,2.84,2.83–2.89,37,Cu6Pb9Y20Se42
Zr–Se,6,2.69,2.65–2.72,29,Na2ZrSe3
Nb–Se,6,2.60,2.58–2.63,71,Pd3Nb2Se8
Mo–Se,6,2.53,2.51–2.55,427,MoWTeSeS2
Rh–Se,6,2.49,2.47–2.53,18,Rh4U12Se31
Ag–Se,6,2.88,2.80–2.99,36,AgSnSe2
Cd–Se,6,2.81,2.78–2.86,14,CdSe2


| bond | neighbours | average length, median (Å) | average length, middle 80% (Å) | crystals | example |
| --- | --- | --- | --- | --- | --- |
| Y–Se | 4 | 2.59 | 2.57–2.62 | 8 | CaCu3YSe4 |
| Y–Se | 6 | 2.84 | 2.83–2.89 | 37 | CsZnYSe3 |
| Y–Se | 7 | 2.93 | 2.91–2.95 | 4 | MgY2Se4 |
| Y–Se | 8 | 2.97 | 2.89–3.03 | 9 | Y2Pt2Se7 |


- Y(III)–Se: neighbours 6, average length, median 2.84 Å, average length, middle 80% 2.82–2.90 Å, crystals 19, example AgYSe2


# Relaxed crystal structures (±1.5 kcal/mol per atom)

### YSe
Space group Fm-3m (No. 225), 8 atoms in the conventional cell
Cell: a = 5.702 Å
Y ×4 at 0.5000 0.0000 0.0000; neighbours 6 Se at 2.85 Å
Se ×4 at 0.0000 0.0000 0.0000; neighbours 6 Y at 2.85 Å
Volume 46.3 Å³ per formula unit, formation energy -94 kcal/mol
Same arrangement of atoms: ZnN, ErN, CeS, GdSe

### ThIr5
Space group P6/mmm (No. 191), 6 atoms in the conventional cell
Cell: a = 5.276 Å, c = 4.327 Å
Th ×1 at 0.0000 0.0000 0.0000; neighbours 18 Ir at 3.05–3.41 Å, 2 Th at 4.33 Å
Ir ×2 at 0.3333 0.6667 0.0000; neighbours 9 Ir at 2.65–3.05 Å, 3 Th at 3.05 Å
Ir ×3 at 0.5000 0.0000 0.5000; neighbours 8 Ir at 2.64 Å, 4 Th at 3.41 Å
Volume 104.3 Å³ per formula unit, formation energy -51 kcal/mol
Same arrangement of atoms: PuNi5, NdPt5, EuAu5, CaCu5

### MnCoGe
Space group P6_3/mmc (No. 194), 6 atoms in the conventional cell
Cell: a = 4.074 Å, c = 5.317 Å
Mn ×2 at 0.0000 0.0000 0.0000; neighbours 2 Mn at 2.66 Å, 6 Co at 2.70 Å, 6 Ge at 2.70 Å
Co ×2 at 0.3333 0.6667 0.7500; neighbours 5 Ge at 2.35–2.66 Å, 6 Mn at 2.70 Å
Ge ×2 at 0.6667 0.3333 0.7500; neighbours 5 Co at 2.35–2.66 Å, 6 Mn at 2.70 Å
Volume 38.2 Å³ per formula unit, formation energy -17 kcal/mol
Same arrangement of atoms: TiPdGa, LiRhIn, MnPtAl

### Li4Co3Mn2Nb3O16
Space group P1 (No. 1), 28 atoms in the conventional cell
Cell: a = 5.885 Å, b = 5.894 Å, c = 9.691 Å, α = 88.29 °, β = 88.12 °, γ = 60.39 °
Li ×1 at 0.3361 0.3264 0.0968; neighbours 4 O at 1.93–2.01 Å
Li ×1 at 0.9744 0.9947 0.9987; neighbours 4 O at 1.82–2.00 Å
Li ×1 at 0.9683 0.9575 0.5130; neighbours 4 O at 1.74–2.13 Å
Li ×1 at 0.6747 0.6760 0.6180; neighbours 4 O at 1.89–2.11 Å
Mn ×1 at 0.3522 0.3512 0.5242; neighbours 6 O at 1.95–2.42 Å
Mn ×1 at 0.6781 0.6715 0.9919; neighbours 6 O at 2.02–2.40 Å
Nb ×1 at 0.1807 0.1722 0.7897; neighbours 6 O at 1.93–2.07 Å
Nb ×1 at 0.8581 0.3368 0.3005; neighbours 6 O at 1.86–2.18 Å
Nb ×1 at 0.3333 0.8059 0.2728; neighbours 6 O at 1.87–2.14 Å
Co ×1 at 0.6721 0.1758 0.7800; neighbours 6 O at 1.91–1.98 Å
Co ×1 at 0.1755 0.6715 0.7805; neighbours 6 O at 1.91–1.98 Å
Co ×1 at 0.8041 0.8439 0.2907; neighbours 6 O at 2.05–2.14 Å
O ×1 at 0.6627 0.1758 0.4061; neighbours 1 Li at 1.93 Å, 1 Mn at 1.95 Å, 1 Nb at 2.05 Å, 1 Co at 2.06 Å
O ×1 at 0.4962 0.4952 0.6760; neighbours 1 Li at 1.89 Å, 2 Co at 1.91 Å, 1 Mn at 2.11 Å
O ×1 at 0.3402 0.3416 0.8897; neighbours 1 Nb at 1.96 Å, 2 Co at 1.98 Å, 1 Li at 2.01 Å
O ×1 at 0.0088 0.0066 0.6851; neighbours 1 Li at 1.74 Å, 2 Co at 1.94 Å, 1 Nb at 2.03 Å
O ×1 at 0.9948 0.0119 0.1849; neighbours 1 Li at 1.82 Å, 2 Nb at 1.96–2.03 Å, 1 Co at 2.06 Å
O ×1 at 0.1613 0.6604 0.4023; neighbours 1 Li at 1.89 Å, 1 Mn at 1.98 Å, 1 Nb at 2.01 Å, 1 Co at 2.14 Å
O ×1 at 0.4961 0.0536 0.6577; neighbours 1 Co at 1.97 Å, 1 Li at 1.98 Å, 1 Mn at 1.98 Å, 1 Nb at 2.05 Å
O ×1 at 0.0570 0.4923 0.6570; neighbours 1 Mn at 1.96 Å, 1 Co at 1.97 Å, 1 Li at 2.00 Å, 1 Nb at 2.07 Å
O ×1 at 0.8463 0.8482 0.8817; neighbours 1 Li at 1.83 Å, 2 Co at 1.93 Å, 1 Mn at 2.02 Å
O ×1 at 0.1568 0.1391 0.4041; neighbours 2 Nb at 1.86–2.14 Å, 1 Li at 2.13 Å, 1 Mn at 2.42 Å
O ×1 at 0.9678 0.5043 0.1676; neighbours 1 Nb at 1.88 Å, 1 Li at 1.99 Å, 1 Co at 2.13 Å, 1 Mn at 2.28 Å
O ×1 at 0.4901 0.9709 0.1647; neighbours 1 Nb at 1.91 Å, 1 Li at 1.93 Å, 1 Co at 2.05 Å, 1 Mn at 2.30 Å
O ×1 at 0.6376 0.6548 0.4035; neighbours 2 Nb at 1.95–2.03 Å, 1 Co at 2.08 Å, 1 Li at 2.11 Å
O ×1 at 0.8492 0.3151 0.8900; neighbours 1 Nb at 1.94 Å, 1 Li at 1.94 Å, 1 Co at 1.97 Å, 1 Mn at 2.09 Å
O ×1 at 0.5149 0.4992 0.1718; neighbours 2 Nb at 1.87–2.18 Å, 1 Li at 1.96 Å, 1 Mn at 2.40 Å
O ×1 at 0.3134 0.8483 0.8931; neighbours 1 Nb at 1.93 Å, 1 Co at 1.97 Å, 1 Li at 2.00 Å, 1 Mn at 2.12 Å
Volume 292.0 Å³ per formula unit, formation energy -1415 kcal/mol

### NaMg14Fe
Space group Amm2 (No. 38), 32 atoms in the conventional cell
Cell: a = 10.143 Å, b = 6.402 Å, c = 10.921 Å
Na ×2 at 0.0000 0.0000 0.8325; neighbours 10 Mg at 3.10–3.19 Å, 2 Fe at 3.20 Å
Mg ×2 at 0.5000 0.5000 0.8339; neighbours 12 Mg at 3.15–3.21 Å
Mg ×2 at 0.5000 0.0000 0.8354; neighbours 12 Mg at 3.10–3.20 Å
Mg ×4 at 0.0000 0.2452 0.5832; neighbours 8 Mg at 3.06–3.26 Å, 2 Fe at 3.11–3.22 Å, 2 Na at 3.14–3.19 Å
Mg ×4 at 0.5000 0.2531 0.5833; neighbours 12 Mg at 3.09–3.24 Å
Mg ×8 at 0.2431 0.2419 0.4140; neighbours 1 Fe at 3.03 Å, 10 Mg at 3.08–3.30 Å, 1 Na at 3.10 Å
Mg ×4 at 0.2371 0.5000 0.6703; neighbours 1 Fe at 3.02 Å, 11 Mg at 3.06–3.25 Å
Mg ×4 at 0.2557 0.0000 0.6648; neighbours 11 Mg at 3.09–3.21 Å, 1 Na at 3.18 Å
Fe ×2 at 0.0000 0.5000 0.8378; neighbours 10 Mg at 3.02–3.22 Å, 2 Na at 3.20 Å
Volume 354.5 Å³ per formula unit, formation energy 40 kcal/mol

### Y6IrI10
Space group P-1 (No. 2), 17 atoms in the conventional cell
Cell: a = 7.569 Å, b = 9.460 Å, c = 9.535 Å, α = 107.73 °, β = 97.17 °, γ = 105.18 °
Y ×2 at 0.1149 0.0396 0.7534; neighbours 5 I at 3.08–3.21 Å
Y ×2 at 0.9728 0.2863 0.0860; neighbours 5 I at 3.03–3.23 Å
Y ×2 at 0.3579 0.1304 0.1700; neighbours 5 I at 3.00–3.24 Å
Ir ×1 at 0.0000 0.0000 0.0000
I ×2 at 0.3649 0.4649 0.2784; neighbours 2 Y at 3.00–3.03 Å
I ×2 at 0.2709 0.0904 0.4687; neighbours 3 Y at 3.08–3.21 Å
I ×2 at 0.0890 0.3746 0.8157; neighbours 3 Y at 3.10–3.23 Å
I ×2 at 0.4503 0.8106 0.0936; neighbours 4 Y at 3.17–3.19 Å
I ×2 at 0.7898 0.2691 0.3582; neighbours 3 Y at 3.10–3.24 Å
Volume 611.9 Å³ per formula unit, formation energy -570 kcal/mol

### CoGeN2
Space group P4_2/mmc (No. 131), 8 atoms in the conventional cell
Cell: a = 3.000 Å, c = 9.446 Å
Co ×2 at 0.0000 0.0000 0.0000; neighbours 4 N at 1.97 Å
Ge ×2 at 0.5000 0.5000 0.2500; neighbours 4 N at 1.85 Å
N ×4 at 0.5000 0.0000 0.8649; neighbours 2 Ge at 1.85 Å, 2 Co at 1.97 Å
Volume 42.5 Å³ per formula unit, formation energy 3 kcal/mol

### Sm8CoGa3
Space group P6_3mc (No. 186), 24 atoms in the conventional cell
Cell: a = 10.190 Å, c = 6.791 Å
Sm ×6 at 0.6573 0.8287 0.9950; neighbours 1 Co at 2.89 Å, 4 Ga at 2.98–3.67 Å, 11 Sm at 3.32–4.55 Å
Sm ×2 at 0.3333 0.6667 0.6647; neighbours 2 Co at 2.68–4.11 Å, 3 Ga at 3.10 Å, 12 Sm at 3.46–4.86 Å
Sm ×6 at 0.0673 0.5336 0.2911; neighbours 2 Co at 2.83–3.98 Å, 4 Ga at 3.18–3.72 Å, 11 Sm at 3.32–4.86 Å
Sm ×2 at 0.0000 0.0000 0.2768; neighbours 6 Ga at 3.34–3.40 Å, 8 Sm at 3.37–3.58 Å
Ga ×6 at 0.6703 0.8351 0.5345; neighbours 11 Sm at 2.98–3.72 Å
Co ×2 at 0.3333 0.6667 0.0595; neighbours 11 Sm at 2.68–4.11 Å
Volume 305.3 Å³ per formula unit, formation energy -116 kcal/mol
Same arrangement of atoms: Tb8CoGa3


### YSeO3F
Space group P2_1/c (No. 14), 24 atoms in the conventional cell
Cell: a = 6.551 Å, b = 6.856 Å, c = 7.147 Å, β = 99.17 °
Y ×4 at 0.8586 0.6394 0.6757; neighbours 2 F at 2.19 Å, 6 O at 2.28–2.60 Å
Se ×4 at 0.3528 0.8828 0.2897; neighbours 3 O at 1.67–1.74 Å
O ×4 at 0.8238 0.9669 0.8498; neighbours 1 Se at 1.74 Å, 3 Y at 2.42–2.60 Å
O ×4 at 0.4899 0.3142 0.3611; neighbours 1 Se at 1.67 Å, 1 Y at 2.28 Å
O ×4 at 0.8218 0.3027 0.7170; neighbours 1 Se at 1.71 Å, 2 Y at 2.35–2.39 Å
F ×4 at 0.1669 0.1152 0.5239; neighbours 2 Y at 2.19 Å
Volume 79.2 Å³ per formula unit, formation energy -371 kcal/mol

### ThCo9Si2
Space group I4_1/amd (No. 141), 48 atoms in the conventional cell, origin choice 2
Cell: a = 9.714 Å, c = 6.288 Å
Th ×4 at 0.5000 0.2500 0.6250; neighbours 18 Co at 3.05–3.14 Å, 4 Si at 3.38 Å, 4 Th at 5.10 Å
Co ×4 at 0.5000 0.7500 0.8750; neighbours 4 Si at 2.55 Å, 8 Co at 2.62 Å, 2 Th at 3.14 Å
Co ×32 at 0.6244 0.9559 0.6871; neighbours 2 Si at 2.35–2.38 Å, 8 Co at 2.41–2.62 Å, 2 Th at 3.05–3.13 Å
Si ×8 at 0.2500 0.7500 0.7500; neighbours 10 Co at 2.35–2.55 Å, 2 Th at 3.38 Å
Volume 148.3 Å³ per formula unit, formation energy -87 kcal/mol